Lowest-energy products of mixtures of solids, 0 K (calculated, from a machine-learned potential)

9 GeS + 9 Cu = 5 Ge + Cu3Ge + 3 Cu2GeS3
Formation energies (kcal/mol): GeS -14.09; Cu 0.00; Ge 0.00; Cu3Ge -4.67; Cu2GeS3 -63.95.
ΔE = 5×(0.00) + 1×(-4.67) + 3×(-63.95) − 9×(-14.09) − 9×(0.00) ≈ -70 ± 20 kcal/mol

FeBr2 + PaBr5: no products of lower energy found

6 HI + 2 Cr = 3 H2 + 2 CrI3
Formation energies (kcal/mol): HI 0.05; Cr 0.00; H2 0.00; CrI3 -54.20.
ΔE = 3×(0.00) + 2×(-54.20) − 6×(0.05) − 2×(0.00) ≈ -109 ± 17 kcal/mol

Cs2Te + Lu: no products of lower energy found


GeS2 + MoS2: no products of lower energy found
SrI2 + LiI: no products of lower energy found
ErCl3 + Sc: no products of lower energy found
2 LaN + U -> La + LaUN2   −44 ± 40 kJ/mol
NdBr3 + RhBr3: no products of lower energy found
Sm2S3 + Lu -> LuS + 2 SmS   −181 ± 20 kJ/mol